## NdCrTeO6 polymorphs (computed, machine-learned potential, ±1.4 kcal/mol)

A) P-31c, 106.2 Å³ per formula unit, relative energy 70.9 kcal/mol; a = 5.442 Å, c = 8.279 Å
   Nd (0.333, 0.667, 0.750): 6 O at 2.33 Å, 3 Te at 3.14 Å
   Cr (0.000, 0.000, 0.500): 6 O at 2.06 Å
   Te (0.667, 0.333, 0.750): 6 O at 1.93 Å, 3 Nd at 3.14 Å
   O (0.701, 0.058, 0.619): 1 Te at 1.93 Å, 1 Cr at 2.06 Å, 1 Nd at 2.33 Å
B) P-31c, 114.7 Å³ per formula unit, relative energy 0.0 kcal/mol; a = 5.129 Å, c = 10.069 Å
   Nd (0.000, 0.000, 0.500): 6 O at 2.38 Å
   Cr (0.333, 0.667, 0.250): 6 O at 1.98 Å
   Te (0.333, 0.667, 0.750): 6 O at 1.92 Å
   O (0.637, 0.628, 0.356): 1 Te at 1.92 Å, 1 Cr at 1.98 Å, 1 Nd at 2.38 Å

## NdCuSi polymorphs (±0.5 kcal/mol)

a) P-6m2, 59.8 Å³ per formula unit, relative energy 2.4 kcal/mol; a = 4.115 Å, c = 4.077 Å
   Nd (0.333, 0.667, 0.500): 6 Si at 3.13 Å, 6 Cu at 3.13 Å, 8 Nd at 4.08–4.12 Å
   Cu (0.667, 0.333, 0.000): 3 Si at 2.38 Å, 6 Nd at 3.13 Å
   Si (0.000, 0.000, 0.000): 3 Cu at 2.38 Å, 6 Nd at 3.13 Å

b) P6_3/mmc, 59.5 Å³ per formula unit, relative energy 0.0 kcal/mol; a = 4.194 Å, c = 7.806 Å
   Nd (0.000, 0.000, 0.500): 6 Si at 3.11 Å, 6 Cu at 3.11 Å, 8 Nd at 3.90–4.19 Å
   Cu (0.333, 0.667, 0.250): 3 Si at 2.42 Å, 6 Nd at 3.11 Å
   Si (0.667, 0.333, 0.250): 3 Cu at 2.42 Å, 6 Nd at 3.11 Å

## NdCuSn polymorphs (±7 meV/atom)

1) P6_3mc, 67.3 Å³ per formula unit, energy above the lowest 0 meV/atom
   Nd: 6 Cu at 3.02–3.48 Å, 6 Sn at 3.14–3.32 Å, 8 Nd at 3.77–4.54 Å
   Cu: 4 Sn at 2.68–3.21 Å, 6 Nd at 3.02–3.48 Å
   Sn: 4 Cu at 2.68–3.21 Å, 6 Nd at 3.14–3.32 Å
2) P6_3/mmc, 68.5 Å³ per formula unit, energy above the lowest 16 meV/atom
   Nd: 6 Sn at 3.25 Å, 6 Cu at 3.25 Å, 8 Nd at 3.90–4.51 Å
   Cu: 3 Sn at 2.60 Å, 6 Nd at 3.25 Å
   Sn: 3 Cu at 2.60 Å, 6 Nd at 3.25 Å